# Relaxed crystal structures (calculated, ±5 kJ/mol per atom)

Ag2Rh15S15
Space group Pm-3m (No. 221), 64 atoms in the conventional cell
Cell: a = 10.007 Å
Ag ×3 at 0.5000 0.0000 0.0000; neighbours 4 S at 2.50 Å
Ag ×1 at 0.5000 0.5000 0.5000; neighbours 6 S at 2.46 Å
Rh ×24 at 0.1424 0.3573 0.6427; neighbours 4 S at 2.29–2.33 Å
Rh ×6 at 0.2061 0.0000 0.0000; neighbours 4 S at 2.32 Å
S ×12 at 0.5000 0.1765 0.8235; neighbours 4 Rh at 2.33 Å, 1 Ag at 2.50 Å
S ×12 at 0.0000 0.2302 0.7698; neighbours 4 Rh at 2.29–2.32 Å
S ×6 at 0.2542 0.5000 0.5000; neighbours 4 Rh at 2.31 Å, 1 Ag at 2.46 Å
Volume 501.1 Å³ per formula unit, formation energy -1110 kJ/mol

Sm2RhAg
Space group Fm-3m (No. 225), 16 atoms in the conventional cell
Cell: a = 7.086 Å
Sm ×8 at 0.2500 0.7500 0.7500; neighbours 4 Rh at 3.07 Å, 4 Ag at 3.07 Å, 6 Sm at 3.54 Å
Ag ×4 at 0.0000 0.5000 0.0000; neighbours 8 Sm at 3.07 Å, 6 Rh at 3.54 Å
Rh ×4 at 0.5000 0.5000 0.0000; neighbours 8 Sm at 3.07 Å, 6 Ag at 3.54 Å
Volume 88.9 Å³ per formula unit, formation energy -187 kJ/mol

Rh2AgSn
Space group Cm (No. 8), 8 atoms in the conventional cell
Cell: a = 9.915 Å, b = 2.964 Å, c = 4.648 Å, β = 112.00 °
Ag ×2 at 0.3678 0.0000 0.1779; neighbours 7 Rh at 2.71–2.78 Å, 4 Sn at 2.89–3.45 Å, 2 Ag at 2.96 Å
Sn ×2 at 0.6349 0.5000 0.5731; neighbours 7 Rh at 2.73–2.79 Å, 4 Ag at 2.89–3.45 Å, 2 Sn at 2.96 Å
Rh ×2 at 0.6172 0.0000 0.0669; neighbours 3 Ag at 2.71–2.77 Å, 4 Sn at 2.73–2.79 Å, 5 Rh at 2.79–3.07 Å
Rh ×2 at 0.3805 0.5000 0.6822; neighbours 3 Sn at 2.73–2.75 Å, 4 Ag at 2.74–2.78 Å, 5 Rh at 2.79–3.07 Å
Volume 63.3 Å³ per formula unit, formation energy -38 kJ/mol

Yb2RhAg
Space group Fm-3m (No. 225), 16 atoms in the conventional cell
Cell: a = 6.918 Å
Yb ×8 at 0.7500 0.2500 0.2500; neighbours 4 Ag at 3.00 Å, 4 Rh at 3.00 Å, 6 Yb at 3.46 Å
Ag ×4 at 0.0000 0.0000 0.0000; neighbours 8 Yb at 3.00 Å, 6 Rh at 3.46 Å
Rh ×4 at 0.5000 0.5000 0.5000; neighbours 8 Yb at 3.00 Å, 6 Ag at 3.46 Å
Volume 82.8 Å³ per formula unit, formation energy -136 kJ/mol

RuAg3
Space group P6_3/mmc (No. 194), 8 atoms in the conventional cell
Cell: a = 5.705 Å, c = 4.603 Å
Ag ×6 at 0.3360 0.1680 0.7500; neighbours 4 Ru at 2.82–2.85 Å, 8 Ag at 2.83–2.88 Å
Ru ×2 at 0.6667 0.3333 0.2500; neighbours 12 Ag at 2.82–2.85 Å
Volume 64.9 Å³ per formula unit, formation energy 217 kJ/mol

Sc2RuAg
Space group Fm-3m (No. 225), 16 atoms in the conventional cell
Cell: a = 6.562 Å
Sc ×8 at 0.2500 0.7500 0.7500; neighbours 4 Ru at 2.84 Å, 4 Ag at 2.84 Å, 6 Sc at 3.28 Å
Ag ×4 at 0.5000 0.5000 0.5000; neighbours 8 Sc at 2.84 Å, 6 Ru at 3.28 Å
Ru ×4 at 0.0000 0.0000 0.0000; neighbours 8 Sc at 2.84 Å, 6 Ag at 3.28 Å
Volume 70.6 Å³ per formula unit, formation energy -157 kJ/mol

---

# Relaxed crystal structures (±0.05 eV/atom)

Y2RuAg
Space group Fm-3m (No. 225), 16 atoms in the conventional cell
Cell: a = 6.962 Å
Y ×8 at 0.2500 0.2500 0.2500; neighbours 4 Ru at 3.01 Å, 4 Ag at 3.01 Å, 6 Y at 3.48 Å
Ag ×4 at 0.0000 0.5000 0.0000; neighbours 8 Y at 3.01 Å, 6 Ru at 3.48 Å
Ru ×4 at 0.0000 0.0000 0.0000; neighbours 8 Y at 3.01 Å, 6 Ag at 3.48 Å
Volume 84.4 Å³ per formula unit, formation energy −0.314 eV/atom
Same arrangement of atoms: YbPd2Cd, V2CrTc, Ti2NbPt, MnFe2Al

---

Ag2S
Space group P2_12_12_1 (No. 19), 12 atoms in the conventional cell
Cell: a = 4.240 Å, b = 6.837 Å, c = 7.353 Å
Ag ×4 at 0.0153 0.2752 0.6448; neighbours 4 S at 2.55–3.18 Å
Ag ×4 at 0.8594 0.3891 0.0451; neighbours 4 S at 2.59–2.76 Å
S ×4 at 0.1158 0.5030 0.3475; neighbours 8 Ag at 2.55–3.18 Å
Volume 53.3 Å³ per formula unit, formation energy −0.097 eV/atom